## Crystal structures (calculated, ±1.2 kcal/mol per atom)

Pr3Y
Space group I4/mmm (No. 139), 8 atoms in the conventional cell
Cell: a = 5.120 Å, c = 10.188 Å
Pr ×4 at 0.5000 0.0000 0.7500; neighbours 4 Y at 3.61 Å, 8 Pr at 3.61 Å
Pr ×2 at 0.0000 0.0000 0.5000; neighbours 8 Pr at 3.61 Å, 4 Y at 3.62 Å
Y ×2 at 0.0000 0.0000 0.0000; neighbours 12 Pr at 3.61 Å
Volume 133.6 Å³ per formula unit, formation energy 3 kcal/mol
Same arrangement of atoms: Rb3Ba, La3Lu, Ca3Y, KSm3

PrY3
Space group I4/mmm (No. 139), 8 atoms in the conventional cell
Cell: a = 5.102 Å, c = 10.110 Å
Pr ×2 at 0.0000 0.0000 0.0000; neighbours 12 Y at 3.59–3.61 Å
Y ×4 at 0.5000 0.0000 0.7500; neighbours 4 Pr at 3.59 Å, 8 Y at 3.59–3.61 Å
Y ×2 at 0.0000 0.0000 0.5000; neighbours 8 Y at 3.59 Å, 4 Pr at 3.61 Å
Volume 131.6 Å³ per formula unit, formation energy 5 kcal/mol
Same arrangement of atoms: RuAu3, NaEu3, CuAu3, PdCd3

Pr3Y
Space group P6_3/mmc (No. 194), 8 atoms in the conventional cell
Cell: a = 7.310 Å, c = 5.856 Å
Pr ×6 at 0.1674 0.3347 0.2500; neighbours 4 Y at 3.60–3.65 Å, 8 Pr at 3.61–3.67 Å
Y ×2 at 0.3333 0.6667 0.7500; neighbours 12 Pr at 3.60–3.65 Å
Volume 135.5 Å³ per formula unit, formation energy 3 kcal/mol
Same arrangement of atoms: Na3Mg, MoRe3, Na3Os, CrIr3

Yb3Pr
Space group Fm-3m (No. 225), 16 atoms in the conventional cell
Cell: a = 8.320 Å
Yb ×8 at 0.2500 0.7500 0.2500; neighbours 10 Yb at 3.60–4.16 Å, 4 Pr at 3.60 Å
Yb ×4 at 0.0000 0.0000 0.0000; neighbours 8 Yb at 3.60 Å, 6 Pr at 4.16 Å
Pr ×4 at 0.5000 0.0000 0.0000; neighbours 14 Yb at 3.60–4.16 Å
Volume 144.0 Å³ per formula unit, formation energy 5 kcal/mol
Same arrangement of atoms: Rb3Y, FeCd3, Ca3Nd, V3Cu

YbPr3
Space group Pm-3m (No. 221), 4 atoms in the conventional cell
Cell: a = 5.134 Å
Yb ×1 at 0.0000 0.0000 0.0000; neighbours 12 Pr at 3.63 Å
Pr ×3 at 0.0000 0.5000 0.5000; neighbours 8 Pr at 3.63 Å, 4 Yb at 3.63 Å
Volume 135.3 Å³ per formula unit, formation energy 4 kcal/mol
Same arrangement of atoms: Pd3Al, Hf3Sn, Sn3Te, Ca3Sn

YbPr3
Space group P6_3/mmc (No. 194), 8 atoms in the conventional cell
Cell: a = 7.332 Å, c = 5.880 Å
Yb ×2 at 0.6667 0.3333 0.2500; neighbours 12 Pr at 3.63–3.67 Å
Pr ×6 at 0.3316 0.1658 0.7500; neighbours 8 Pr at 3.62–3.68 Å, 4 Yb at 3.63–3.67 Å
Volume 136.9 Å³ per formula unit, formation energy 4 kcal/mol
Same arrangement of atoms: Sm3Gd, TbPr3, LaAc3, RbK3

---

Pr3Zn22
Space group I4_1/amd (No. 141), 100 atoms in the conventional cell, origin choice 2
Cell: a = 8.851 Å, c = 21.184 Å
Pr ×8 at 0.0000 0.2500 0.4967
Pr ×4 at 0.0000 0.7500 0.1250
Zn ×32 at 0.2322 0.0080 0.1889
Zn ×16 at 0.7770 0.2500 0.3738
Zn ×16 at 0.3524 0.7500 0.1329
Zn ×16 at 0.3480 0.2500 0.4874
Zn ×8 at 0.2500 0.7500 0.2500
Volume 414.9 Å³ per formula unit, formation energy -171 kcal/mol
Same arrangement of atoms: Pu3Zn22, Nd3Zn22, La3Zn22, Sm3Zn22

PrZn11
Space group I4_1/amd (No. 141), 48 atoms in the conventional cell, origin choice 2
Cell: a = 10.579 Å, c = 6.811 Å
Pr ×4 at 0.0000 0.7500 0.6250
Zn ×32 at 0.2054 0.1283 0.0728
Zn ×8 at 0.5000 0.0000 0.5000
Zn ×4 at 0.0000 0.2500 0.8750
Volume 190.6 Å³ per formula unit, formation energy -66 kcal/mol
Same arrangement of atoms: CaZn11, CeZn11, BaCd11, SrZn11

PrZn2
Space group Imma (No. 74), 12 atoms in the conventional cell
Cell: a = 4.590 Å, b = 7.425 Å, c = 7.480 Å
Pr ×4 at 0.5000 0.7500 0.4578
Zn ×8 at 0.0000 0.0584 0.3356
Volume 63.7 Å³ per formula unit, formation energy -26 kcal/mol